Crystal structures (calculated, from a machine-learned potential, ±1.2 kcal/mol per atom)

CsNaF3
Space group Amm2 (No. 38), 10 atoms in the conventional cell
Cell: a = 4.441 Å, b = 5.723 Å, c = 7.118 Å
Cs ×2 at 0.5000 0.5000 0.4478; neighbours 11 F at 2.90–3.36 Å
Na ×2 at 0.0000 0.5000 0.0083; neighbours 6 F at 2.23–2.42 Å
F ×4 at 0.0000 0.3338 0.7162; neighbours 2 Na at 2.29–2.42 Å, 4 Cs at 3.08–3.36 Å
F ×2 at 0.5000 0.5000 0.0410; neighbours 2 Na at 2.23 Å, 3 Cs at 2.90–2.94 Å
Volume 90.5 Å³ per formula unit, formation energy -258 kcal/mol

LiV3O5F3
Space group P1 (No. 1), 24 atoms in the conventional cell
Cell: a = 3.766 Å, b = 6.363 Å, c = 12.123 Å, α = 104.65 °, β = 90.44 °, γ = 90.91 °
Li ×1 at 0.1590 0.4647 0.3060; neighbours 2 F at 1.83–1.89 Å, 2 O at 1.97–2.06 Å
Li ×1 at 0.6078 0.5061 0.6788; neighbours 2 F at 1.83–1.89 Å, 2 O at 2.06–2.17 Å
V ×1 at 0.4933 0.1876 0.0562; neighbours 4 O at 1.65–2.02 Å, 2 F at 1.85–2.32 Å, 1 V at 2.86 Å
V ×1 at 0.4777 0.8518 0.5351; neighbours 4 O at 1.70–1.94 Å, 1 F at 1.84 Å
V ×1 at 0.5480 0.0784 0.8134; neighbours 5 O at 1.69–2.12 Å, 1 F at 1.82 Å, 1 V at 2.86 Å
V ×1 at 0.9894 0.9098 0.1968; neighbours 3 O at 1.59–2.17 Å, 3 F at 1.93–1.97 Å
V ×1 at 0.9866 0.1587 0.4683; neighbours 4 O at 1.69–1.94 Å, 1 F at 1.85 Å
V ×1 at 0.9815 0.8126 0.9189; neighbours 5 O at 1.60–2.28 Å, 1 F at 1.93 Å
O ×1 at 0.9921 0.1051 0.0733; neighbours 4 V at 1.98–2.28 Å
O ×1 at 0.4895 0.8360 0.6728; neighbours 2 V at 1.70–2.00 Å, 1 Li at 2.17 Å
O ×1 at 0.9906 0.0433 0.8242; neighbours 3 V at 1.69–2.12 Å
O ×1 at 0.9968 0.7314 0.2683; neighbours 1 V at 1.59 Å, 1 Li at 1.97 Å
O ×1 at 0.9789 0.8919 0.5069; neighbours 3 V at 1.87–1.94 Å
O ×1 at 0.4994 0.3188 0.9546; neighbours 2 V at 1.65–2.00 Å
O ×1 at 0.4860 0.1185 0.4959; neighbours 3 V at 1.87–1.94 Å
O ×1 at 0.9947 0.1697 0.3306; neighbours 2 V at 1.69–2.00 Å, 1 Li at 2.06 Å
O ×1 at 0.9591 0.6012 0.8143; neighbours 1 V at 1.60 Å, 1 Li at 2.06 Å
O ×1 at 0.4848 0.9073 0.9317; neighbours 4 V at 1.97–2.02 Å
F ×1 at 0.4996 0.3881 0.1965; neighbours 1 Li at 1.83 Å, 1 V at 1.85 Å
F ×1 at 0.4622 0.5844 0.4313; neighbours 1 V at 1.84 Å, 1 Li at 1.89 Å
F ×1 at 0.9870 0.6906 0.0490; neighbours 2 V at 1.93–1.97 Å
F ×1 at 0.4611 0.2679 0.7268; neighbours 1 V at 1.82 Å, 1 Li at 1.83 Å
F ×1 at 0.4906 0.9526 0.1745; neighbours 3 V at 1.93–2.32 Å
F ×1 at 0.9846 0.4235 0.5759; neighbours 1 V at 1.85 Å, 1 Li at 1.89 Å
Volume 140.5 Å³ per formula unit, formation energy -736 kcal/mol

Ta4MoS10
Space group Cm (No. 8), 30 atoms in the conventional cell
Cell: a = 27.399 Å, b = 3.277 Å, c = 6.332 Å, β = 98.63 °
Ta ×2 at 0.6300 0.0000 0.7597; neighbours 6 S at 2.44–2.48 Å
Ta ×2 at 0.7340 0.5000 0.9676; neighbours 6 S at 2.46 Å
Ta ×2 at 0.8324 0.0000 0.1646; neighbours 6 S at 2.45–2.47 Å
Ta ×2 at 0.9381 0.5000 0.3767; neighbours 6 S at 2.40–2.48 Å
Mo ×2 at 0.5329 0.5000 0.5665; neighbours 6 S at 2.42 Å
S ×2 at 0.9844 0.5000 0.7300; neighbours 1 Ta at 2.40 Å, 2 Mo at 2.44 Å
S ×2 at 0.7828 0.5000 0.3268; neighbours 3 Ta at 2.45 Å
S ×2 at 0.8837 0.0000 0.5209; neighbours 3 Ta at 2.47 Å
S ×2 at 0.5809 0.5000 0.9208; neighbours 1 Mo at 2.42 Å, 2 Ta at 2.44 Å
S ×2 at 0.6813 0.0000 0.1176; neighbours 3 Ta at 2.47–2.48 Å
S ×2 at 0.6155 0.5000 0.4715; neighbours 1 Mo at 2.43 Å, 2 Ta at 2.44 Å
S ×2 at 0.7155 0.0000 0.6750; neighbours 3 Ta at 2.47 Å
S ×2 at 0.8180 0.5000 0.8739; neighbours 3 Ta at 2.45 Å
S ×2 at 0.9178 0.0000 0.0818; neighbours 3 Ta at 2.47 Å
S ×2 at 0.5195 0.0000 0.2794; neighbours 1 Ta at 2.40 Å, 2 Mo at 2.43 Å
Volume 281.1 Å³ per formula unit, formation energy -393 kcal/mol

ZnS
Space group P1 (No. 1), 100 atoms in the conventional cell
Cell: a = 13.005 Å, b = 13.088 Å, c = 13.119 Å, α = 84.55 °, β = 76.23 °, γ = 81.75 °
Zn: neighbours 1 to 4 S at 2.20–2.83 Å, 0 to 1 Zn at 2.43–2.46 Å
S: neighbours 0 to 2 S at 2.07–2.11 Å, 1 to 5 Zn at 2.20–2.83 Å
Volume 42.8 Å³ per formula unit, formation energy -26 kcal/mol

TiOF5
Space group C2/c (No. 15), 56 atoms in the conventional cell
Cell: a = 13.433 Å, b = 4.881 Å, c = 12.460 Å, β = 110.05 °
Ti ×8 at 0.1343 0.0291 0.6894; neighbours 6 F at 1.75–2.04 Å
O ×8 at 0.3746 0.9045 0.5219
F ×8 at 0.2484 0.3075 0.7084; neighbours 2 Ti at 1.97–2.00 Å
F ×8 at 0.6087 0.6685 0.8081; neighbours 1 Ti at 1.77 Å
F ×8 at 0.1936 0.8887 0.5690; neighbours 1 Ti at 2.04 Å
F ×8 at 0.5506 0.2435 0.6653; neighbours 1 Ti at 1.75 Å
F ×8 at 0.0498 0.2408 0.5780; neighbours 1 Ti at 1.79 Å
Volume 95.9 Å³ per formula unit, formation energy -340 kcal/mol

CoNd4S7
Space group P6_3 (No. 173), 24 atoms in the conventional cell
Cell: a = 9.671 Å, c = 6.723 Å
Nd ×2 at 0.3333 0.6667 0.3282; neighbours 7 S at 2.60–3.74 Å
Nd ×6 at 0.8397 0.2135 0.2885; neighbours 8 S at 2.67–3.80 Å
Co ×2 at 0.0000 0.0000 0.4647; neighbours 6 S at 2.49–2.70 Å
S ×6 at 0.5531 0.0681 0.0442; neighbours 5 Nd at 2.66–3.80 Å
S ×2 at 0.3333 0.6667 0.9414; neighbours 4 Nd at 2.60–2.67 Å
S ×6 at 0.1296 0.2345 0.1905; neighbours 2 Co at 2.49–2.70 Å, 4 Nd at 2.79–3.74 Å
Volume 272.3 Å³ per formula unit, formation energy -538 kcal/mol

Rb2CuPdF6
Space group I4/mmm (No. 139), 20 atoms in the conventional cell
Cell: a = 5.791 Å, c = 8.755 Å
Rb ×4 at 0.5000 0.0000 0.7500; neighbours 12 F at 2.90–3.00 Å
Cu ×2 at 0.5000 0.5000 0.0000; neighbours 6 F at 1.92–2.25 Å
Pd ×2 at 0.0000 0.0000 0.0000; neighbours 6 F at 2.13–2.17 Å
F ×8 at 0.2654 0.7346 0.0000; neighbours 1 Cu at 1.92 Å, 1 Pd at 2.17 Å, 4 Rb at 3.00 Å
F ×4 at 0.5000 0.5000 0.7432; neighbours 1 Pd at 2.13 Å, 1 Cu at 2.25 Å, 4 Rb at 2.90 Å
Volume 146.8 Å³ per formula unit, formation energy -508 kcal/mol

LaPt3B
Space group Pm-3m (No. 221), 5 atoms in the conventional cell
Cell: a = 4.373 Å
La ×1 at 0.0000 0.0000 0.0000; neighbours 12 Pt at 3.09 Å, 6 La at 4.37 Å
B ×1 at 0.5000 0.5000 0.5000; neighbours 6 Pt at 2.19 Å
Pt ×3 at 0.0000 0.5000 0.5000; neighbours 2 B at 2.19 Å, 8 Pt at 3.09 Å, 4 La at 3.09 Å
Volume 83.6 Å³ per formula unit, formation energy -69 kcal/mol